# Crystal structures of MgV4O5F7 (calculated, ±7 meV/atom)

1) P1, 198.0 Å³ per formula unit, energy above the lowest 48 meV/atom
   Mg: 3 F at 1.95–2.12 Å, 3 O at 1.95–2.23 Å
   V: 2 to 3 O at 1.63–2.09 Å, 3 to 4 F at 1.89–2.13 Å
   O: 2 V at 1.63–2.09 Å, 0 to 1 Mg at 1.95–2.23 Å
   F: 2 V at 1.89–2.13 Å, 0 to 1 Mg at 1.95–2.12 Å

2) P1, 200.1 Å³ per formula unit, energy above the lowest 0 meV/atom
   Mg: 3 F at 1.95–2.12 Å, 3 O at 1.96–2.22 Å
   V: 2 to 3 O at 1.62–2.27 Å, 3 to 4 F at 1.91–2.29 Å
   O: 2 V at 1.62–2.27 Å, 0 to 1 Mg at 1.96–2.22 Å
   F: 2 V at 1.91–2.29 Å, 0 to 1 Mg at 1.95–2.12 Å

3) P1, 200.2 Å³ per formula unit, energy above the lowest 22 meV/atom
   Mg: 3 O at 1.99–2.13 Å, 2 F at 2.01–2.02 Å
   V: 2 to 3 O at 1.62–2.05 Å, 3 to 4 F at 1.91–2.25 Å
   O: 2 V at 1.62–2.05 Å, 0 to 1 Mg at 1.99–2.13 Å
   F: 2 V at 1.91–2.25 Å, 0 to 1 Mg at 2.01–2.02 Å

---

# Crystal structures of MgV4O6F4 (±10 kJ/mol)

1) P-1, 176.8 Å³ per formula unit, energy above the lowest 41.7 kJ/mol; a = 5.213 Å, b = 5.691 Å, c = 6.652 Å, α = 103.8 °, β = 108.4 °, γ = 98.1 °
   Mg: 4 O at 1.96–2.11 Å, 2 F at 2.04 Å
   V: 3 to 4 O at 1.62–2.07 Å, 2 F at 1.92–2.12 Å, 0 to 1 V at 2.79 Å
   O: 2 to 3 V at 1.62–2.07 Å, 0 to 1 Mg at 1.96–2.11 Å
   F: 2 V at 1.92–2.12 Å, 0 to 1 Mg at 2.04 Å

2) P1, 159.0 Å³ per formula unit, energy above the lowest 0.0 kJ/mol; a = 4.842 Å, b = 5.311 Å, c = 6.754 Å, α = 100.5 °, β = 110.5 °, γ = 92.3 °
   Mg: 3 F at 1.89–2.03 Å, 3 O at 1.94–2.31 Å
   V: 4 O at 1.74–2.01 Å, 2 F at 1.95–2.14 Å, 1 V at 2.75–2.79 Å
   O: 2 to 3 V at 1.74–2.01 Å, 0 to 1 Mg at 1.94–2.31 Å
   F: 0 to 1 Mg at 1.89–2.03 Å, 2 V at 1.95–2.14 Å

3) P-1, 164.5 Å³ per formula unit, energy above the lowest 156.8 kJ/mol; a = 4.897 Å, b = 5.497 Å, c = 6.714 Å, α = 75.4 °, β = 70.8 °, γ = 90.0 °
   Mg: 6 O at 1.91–2.04 Å
   V: 4 O at 1.67–2.31 Å, 2 F at 1.93–1.98 Å, 1 V at 2.82–2.86 Å
   O: 1 Mg at 1.91–2.04 Å, 2 to 3 V at 1.67–2.31 Å
   F: 2 V at 1.93–1.98 Å

---

# Crystal structures of MgV4O6F6 (±3 kcal/mol)

1) P1, 197.8 Å³ per formula unit, energy above the lowest 0.0 kcal/mol
   Mg: 3 O at 1.97–2.26 Å, 3 F at 1.98–2.14 Å
   V: 3 O at 1.62–2.03 Å, 3 F at 1.91–2.15 Å
   O: 2 V at 1.62–2.03 Å, 0 to 1 Mg at 1.97–2.26 Å
   F: 0 to 1 Mg at 1.98–2.14 Å, 2 V at 1.91–2.15 Å
2) P1, 198.1 Å³ per formula unit, energy above the lowest 10.1 kcal/mol
   Mg: 3 F at 1.96–2.17 Å, 3 O at 1.98–2.14 Å
   V: 3 O at 1.63–2.27 Å, 3 F at 1.90–2.14 Å
   O: 2 V at 1.63–2.27 Å, 0 to 1 Mg at 1.98–2.14 Å
   F: 2 V at 1.90–2.14 Å, 0 to 1 Mg at 1.96–2.17 Å
3) P1, 200.0 Å³ per formula unit, energy above the lowest 2.3 kcal/mol
   Mg: 3 F at 1.95–2.12 Å, 3 O at 1.98–2.17 Å
   V: 3 O at 1.62–2.34 Å, 3 F at 1.91–2.28 Å
   O: 2 V at 1.62–2.34 Å, 0 to 1 Mg at 1.98–2.17 Å
   F: 2 V at 1.91–2.28 Å, 0 to 1 Mg at 1.95–2.12 Å

---

# Crystal structures of MgV4O8 (±2 kcal/mol)

A) Pm, 135.5 Å³ per formula unit, relative energy 8.3 kcal/mol; a = 5.022 Å, b = 2.976 Å, c = 9.066 Å, β = 91.0 °
   Mg: 6 O at 1.92–2.25 Å
   V: 6 O at 1.78–2.13 Å, 0 to 2 V at 2.85 Å
   O: 3 V at 1.78–2.13 Å, 0 to 2 Mg at 1.92–2.25 Å
B) P1, 142.4 Å³ per formula unit, relative energy 12.4 kcal/mol; a = 5.004 Å, b = 5.329 Å, c = 5.666 Å, α = 86.6 °, β = 70.9 °, γ = 87.8 °
   Mg: 5 O at 1.94–2.07 Å
   V: 5 to 6 O at 1.73–2.09 Å, 0 to 2 V at 2.86 Å
   O: 2 to 3 V at 1.73–2.09 Å, 0 to 1 Mg at 1.94–2.07 Å
C) Amm2, 147.8 Å³ per formula unit, relative energy 36.7 kcal/mol; a = 6.136 Å, b = 5.543 Å, c = 8.692 Å
   Mg: 4 O at 1.93–2.00 Å
   V: 4 to 6 O at 1.69–2.09 Å
   O: 2 to 3 V at 1.69–2.09 Å, 0 to 1 Mg at 1.93–2.00 Å
D) Cm, 138.7 Å³ per formula unit, relative energy 0.0 kcal/mol; a = 9.825 Å, b = 5.174 Å, c = 7.323 Å, β = 131.8 °
   Mg: 6 O at 2.05–2.15 Å
   V: 5 to 6 O at 1.65–2.08 Å
   O: 2 to 3 V at 1.65–2.08 Å, 0 to 1 Mg at 2.05–2.15 Å